## Crystal structures (calculated, ±0.03 eV per atom)

### Sr2MgYSbO6
Space group P1 (No. 1), 11 atoms in the conventional cell
Cell: a = 5.761 Å, b = 5.949 Å, c = 6.612 Å, α = 74.23 °, β = 88.77 °, γ = 62.74 °
Sr ×1 at 0.1648 0.6424 0.5152; neighbours 6 O at 2.48–2.88 Å
Sr ×1 at 0.7958 0.4676 0.1144; neighbours 5 O at 2.41–2.71 Å
Y ×1 at 0.1221 0.8452 0.0084; neighbours 6 O at 2.12–2.51 Å
Mg ×1 at 0.4433 0.1193 0.1510; neighbours 4 O at 1.96–2.10 Å
Sb ×1 at 0.5083 0.9766 0.6462; neighbours 3 O at 1.93–1.97 Å
O ×1 at 0.4470 0.6785 0.7751; neighbours 1 Sb at 1.93 Å, 1 Y at 2.42 Å, 2 Sr at 2.51–2.65 Å
O ×1 at 0.1656 0.0264 0.2485; neighbours 1 Mg at 1.96 Å, 1 Y at 2.22 Å, 2 Sr at 2.43–2.48 Å
O ×1 at 0.8687 0.8028 0.7818; neighbours 1 Sb at 1.95 Å, 1 Y at 2.25 Å, 2 Sr at 2.49–2.71 Å
O ×1 at 0.8025 0.8262 0.2124; neighbours 1 Mg at 1.96 Å, 1 Y at 2.29 Å, 2 Sr at 2.41–2.54 Å
O ×1 at 0.3808 0.4561 0.2004; neighbours 1 Mg at 1.99 Å, 1 Y at 2.12 Å, 2 Sr at 2.47–2.64 Å
O ×1 at 0.3011 0.1589 0.8466; neighbours 1 Sb at 1.97 Å, 1 Mg at 2.10 Å, 1 Y at 2.51 Å, 1 Sr at 2.88 Å
Volume 192.4 Å³ per formula unit, formation energy -30.64 eV per formula unit

### Mg2TiSbO6
Space group P2_1/m (No. 11), 20 atoms in the conventional cell
Cell: a = 5.193 Å, b = 7.491 Å, c = 5.350 Å, β = 90.20 °
Mg ×2 at 0.4884 0.2500 0.0575; neighbours 6 O at 2.04–2.57 Å
Mg ×2 at 0.9897 0.2500 0.5359; neighbours 4 O at 2.02–2.20 Å
Ti ×2 at 0.5000 0.5000 0.5000; neighbours 6 O at 2.01–2.07 Å
Sb ×2 at 0.0000 0.5000 0.0000; neighbours 6 O at 1.94–2.04 Å
O ×4 at 0.6853 0.5670 0.1701; neighbours 1 Sb at 1.94 Å, 1 Mg at 2.04 Å, 1 Ti at 2.07 Å
O ×4 at 0.8365 0.9327 0.6863; neighbours 1 Sb at 1.94 Å, 2 Mg at 2.03–2.57 Å, 1 Ti at 2.07 Å
O ×2 at 0.1373 0.7500 0.0728; neighbours 2 Sb at 2.04 Å, 2 Mg at 2.07–2.20 Å
O ×2 at 0.6171 0.2500 0.4263; neighbours 2 Ti at 2.01 Å, 2 Mg at 2.02–2.08 Å
Volume 104.0 Å³ per formula unit, formation energy -25.83 eV per formula unit

### Tl2MgSb2O6
Space group R-3 (No. 148), 33 atoms in the conventional cell
Cell: a = 5.382 Å, c = 22.927 Å
Mg ×3 at 0.3333 0.6667 0.1667; neighbours 6 O at 2.12 Å
Tl ×6 at 0.3333 0.6667 0.3313; neighbours 3 Tl at 3.11 Å
Sb ×6 at 0.6667 0.3333 0.1688; neighbours 6 O at 2.02 Å
O ×18 at 0.6768 0.0150 0.1227; neighbours 2 Sb at 2.02 Å, 1 Mg at 2.12 Å
Volume 191.7 Å³ per formula unit, formation energy -15.58 eV per formula unit

### Tl2MgSb2O6
Space group P1 (No. 1), 11 atoms in the conventional cell
Cell: a = 5.581 Å, b = 5.585 Å, c = 6.769 Å, α = 76.62 °, β = 74.06 °, γ = 63.12 °
Mg ×1 at 0.0482 0.4206 0.0908; neighbours 5 O at 1.92–2.13 Å
Tl ×1 at 0.1107 0.7240 0.5328; neighbours 3 O at 2.38–2.50 Å
Tl ×1 at 0.7243 0.3610 0.6217; neighbours 3 O at 2.40–2.79 Å
Sb ×1 at 0.3752 0.8599 0.9864; neighbours 4 O at 2.05–2.26 Å
Sb ×1 at 0.5935 0.1324 0.1701; neighbours 6 O at 1.89–2.10 Å
O ×1 at 0.7398 0.7650 0.0736; neighbours 1 Mg at 1.92 Å, 2 Sb at 2.03–2.08 Å
O ×1 at 0.8978 0.2077 0.9995; neighbours 1 Sb at 1.93 Å, 1 Mg at 2.01 Å, 1 Tl at 2.79 Å
O ×1 at 0.6850 0.0302 0.4352; neighbours 1 Sb at 1.89 Å, 2 Tl at 2.38–2.58 Å
O ×1 at 0.4246 0.2284 0.9057; neighbours 1 Mg at 2.07 Å, 2 Sb at 2.10–2.13 Å, 1 Tl at 2.40 Å
O ×1 at 0.2553 0.0379 0.2504; neighbours 2 Sb at 2.05–2.08 Å, 1 Mg at 2.11 Å, 1 Tl at 2.50 Å
O ×1 at 0.3098 0.5142 0.2072; neighbours 2 Sb at 2.02–2.26 Å, 1 Mg at 2.13 Å, 1 Tl at 2.48 Å
Volume 179.5 Å³ per formula unit, formation energy -16.59 eV per formula unit

* * *

Mg2VSbO6
Space group P2_1/m (No. 11), 20 atoms in the conventional cell
Cell: a = 5.132 Å, b = 7.488 Å, c = 5.304 Å, β = 91.34 °
Mg ×2 at 0.9780 0.7500 0.9303
Mg ×2 at 0.4874 0.7500 0.4651
V ×2 at 0.0000 0.5000 0.5000
Sb ×2 at 0.5000 0.5000 0.0000
O ×4 at 0.1802 0.4321 0.8219
O ×4 at 0.3313 0.0691 0.3084
O ×2 at 0.6374 0.2500 0.9304
O ×2 at 0.1173 0.7500 0.5679
Volume 101.9 Å³ per formula unit, formation energy -24.44 eV per formula unit

MgVSb4O12
Space group P1 (No. 1), 18 atoms in the conventional cell
Cell: a = 4.860 Å, b = 5.417 Å, c = 8.118 Å, α = 106.71 °, β = 92.59 °, γ = 90.44 °
Mg ×1 at 0.4907 0.0404 0.6949
V ×1 at 0.9712 0.5666 0.7074
Sb ×1 at 0.0268 0.0428 0.0203
Sb ×1 at 0.4199 0.3874 0.4357
Sb ×1 at 0.9621 0.8967 0.3889
Sb ×1 at 0.5312 0.5275 0.0328
O ×1 at 0.2755 0.6983 0.6025
O ×1 at 0.1928 0.1111 0.2565
O ×1 at 0.3325 0.1937 0.9302
O ×1 at 0.1704 0.2427 0.5851
O ×1 at 0.8365 0.3556 0.1113
O ×1 at 0.3850 0.5722 0.2590
O ×1 at 0.7042 0.4305 0.8024
O ×1 at 0.2196 0.6966 0.9418
O ×1 at 0.7763 0.5548 0.5014
O ×1 at 0.7492 0.8540 0.1227
O ×1 at 0.8469 0.9128 0.7934
O ×1 at 0.6212 0.0836 0.4675
Volume 204.4 Å³ per formula unit, formation energy -33.41 eV per formula unit

MgVSbO4
Space group P1 (No. 1), 7 atoms in the conventional cell
Cell: a = 3.028 Å, b = 5.116 Å, c = 6.266 Å, α = 98.39 °, β = 103.68 °, γ = 93.22 °
Mg ×1 at 0.5516 0.4988 0.0113
V ×1 at 0.0465 0.9866 0.0057
Sb ×1 at 0.0261 0.4928 0.5554
O ×1 at 0.4034 0.7987 0.8065
O ×1 at 0.6319 0.1817 0.1498
O ×1 at 0.1174 0.7351 0.1608
O ×1 at 0.9731 0.3064 0.8105
Volume 92.9 Å³ per formula unit, formation energy -14.63 eV per formula unit

MgV2Sb2O8
Space group P1 (No. 1), 13 atoms in the conventional cell
Cell: a = 5.822 Å, b = 5.949 Å, c = 5.961 Å, α = 117.25 °, β = 99.13 °, γ = 111.63 °
Mg ×1 at 0.0055 0.9894 0.4927
V ×1 at 0.0076 0.9991 0.9944
V ×1 at 0.4180 0.7335 0.1656
Sb ×1 at 0.0042 0.4840 0.4876
Sb ×1 at 0.5868 0.2854 0.8294
O ×1 at 0.2314 0.7698 0.4184
O ×1 at 0.1973 0.2669 0.3990
O ×1 at 0.7911 0.2225 0.0785
O ×1 at 0.7504 0.1540 0.4929
O ×1 at 0.2416 0.2877 0.9366
O ×1 at 0.2044 0.7491 0.9042
O ×1 at 0.8196 0.7117 0.5879
O ×1 at 0.7420 0.7280 0.0818
Volume 156.6 Å³ per formula unit, formation energy -26.65 eV per formula unit